Crystal structure (calculated, ±0.05 eV per atom)

TbMn6Sn4Ge2
Space group P6/mmm (No. 191), 13 atoms in the conventional cell
Cell: a = 5.359 Å, c = 8.692 Å
Tb ×1 at 0.0000 0.0000 0.0000; neighbours 2 Sn at 2.92 Å, 6 Ge at 3.09 Å, 12 Mn at 3.36 Å
Mn ×6 at 0.5000 0.0000 0.2338; neighbours 2 Ge at 2.55 Å, 4 Mn at 2.68 Å, 4 Sn at 2.78–2.82 Å, 2 Tb at 3.36 Å
Sn ×2 at 0.3333 0.6667 0.5000; neighbours 6 Mn at 2.78 Å, 9 Sn at 3.09–3.41 Å
Sn ×2 at 0.0000 0.0000 0.3360; neighbours 6 Mn at 2.82 Å, 7 Sn at 2.85–3.41 Å, 1 Tb at 2.92 Å
Ge ×2 at 0.3333 0.6667 0.0000; neighbours 6 Mn at 2.55 Å, 3 Tb at 3.09 Å
Volume 216.2 Å³ per formula unit, formation energy -3.90 eV per formula unit